# Crystal structures (calculated, ±5 kJ/mol per atom)

Tm2RuOs
Space group Fm-3m (No. 225), 16 atoms in the conventional cell
Cell: a = 6.671 Å
Tm ×8 at 0.7500 0.7500 0.2500; neighbours 4 Os at 2.89 Å, 4 Ru at 2.89 Å, 18 Tm at 3.34–4.72 Å
Os ×4 at 0.5000 0.5000 0.5000; neighbours 8 Tm at 2.89 Å, 6 Ru at 3.34 Å
Ru ×4 at 0.0000 0.0000 0.0000; neighbours 8 Tm at 2.89 Å, 6 Os at 3.34 Å
Volume 74.2 Å³ per formula unit, formation energy -92 kJ/mol

NaBaEuMnO6
Space group P1 (No. 1), 10 atoms in the conventional cell
Cell: a = 5.547 Å, b = 5.665 Å, c = 5.670 Å, α = 91.88 °, β = 115.68 °, γ = 118.68 °
Ba ×1 at 0.4998 0.7417 0.2738; neighbours 12 O at 2.63–3.42 Å
Na ×1 at 0.0040 0.5014 0.5147; neighbours 6 O at 2.20–2.47 Å
Eu ×1 at 0.5203 0.2164 0.8567; neighbours 7 O at 2.25–3.21 Å
Mn ×1 at 0.9896 0.9964 0.0111; neighbours 6 O at 1.73–1.94 Å
O ×1 at 0.0698 0.2363 0.7818; neighbours 1 Mn at 1.94 Å, 1 Na at 2.21 Å, 2 Eu at 2.41–3.21 Å, 2 Ba at 2.97–3.04 Å
O ×1 at 0.9199 0.7003 0.1277; neighbours 1 Mn at 1.75 Å, 1 Eu at 2.39 Å, 1 Na at 2.47 Å, 2 Ba at 2.84–2.89 Å
O ×1 at 0.9935 0.2394 0.2076; neighbours 1 Mn at 1.73 Å, 1 Na at 2.21 Å, 1 Eu at 2.45 Å, 2 Ba at 2.73–3.02 Å
O ×1 at 0.0099 0.8407 0.7223; neighbours 1 Mn at 1.91 Å, 1 Na at 2.20 Å, 1 Eu at 2.32 Å, 2 Ba at 2.63–3.42 Å
O ×1 at 0.4527 0.1903 0.2268; neighbours 1 Mn at 1.94 Å, 1 Eu at 2.28 Å, 1 Na at 2.33 Å, 2 Ba at 2.69–3.00 Å
O ×1 at 0.5405 0.8369 0.7774; neighbours 1 Mn at 1.92 Å, 1 Eu at 2.25 Å, 1 Na at 2.29 Å, 2 Ba at 2.78–2.97 Å
Volume 134.2 Å³ per formula unit, formation energy -2120 kJ/mol

SrMnSb2
Space group P2_1/m (No. 11), 8 atoms in the conventional cell
Cell: a = 4.421 Å, b = 4.378 Å, c = 11.512 Å, β = 91.12 °
Sr ×2 at 0.7367 0.2500 0.2254; neighbours 8 Sb at 3.37–3.44 Å, 4 Mn at 3.84–3.87 Å, 4 Sr at 4.38–4.42 Å
Mn ×2 at 0.7501 0.7500 0.4991; neighbours 4 Sb at 2.77 Å, 4 Mn at 3.11 Å, 4 Sr at 3.84–3.87 Å
Sb ×2 at 0.7802 0.7500 0.9975; neighbours 4 Sb at 2.93–3.31 Å, 4 Sr at 3.37–3.42 Å
Sb ×2 at 0.7574 0.2500 0.6472; neighbours 4 Mn at 2.77 Å, 4 Sr at 3.44 Å
Volume 111.4 Å³ per formula unit, formation energy -278 kJ/mol

CCl3F
Space group Pbca (No. 61), 40 atoms in the conventional cell
Cell: a = 5.838 Å, b = 9.477 Å, c = 15.489 Å
C ×8 at 0.5992 0.4115 0.8601; neighbours 1 F at 1.34 Å, 3 Cl at 1.76 Å
Cl ×8 at 0.4399 0.3195 0.9386; neighbours 1 C at 1.76 Å
Cl ×8 at 0.8768 0.4460 0.8985; neighbours 1 C at 1.76 Å
Cl ×8 at 0.4602 0.5690 0.8314; neighbours 1 C at 1.76 Å
F ×8 at 0.6158 0.3299 0.7898; neighbours 1 C at 1.34 Å
Volume 107.1 Å³ per formula unit, formation energy -332 kJ/mol


# Crystal structures (±1.2 kcal/mol per atom)

Fe2P2NO11
Space group P2_1/c (No. 14), 64 atoms in the conventional cell
Cell: a = 9.748 Å, b = 9.746 Å, c = 11.089 Å, β = 121.56 °
Fe ×4; neighbours 4 O at 1.84–1.86 Å
Fe ×4; neighbours 6 O at 1.80–1.88 Å
P ×4; neighbours 4 O at 1.51–1.56 Å
P ×4; neighbours 4 O at 1.52 Å
N ×4
O ×4; neighbours 1 P at 1.54 Å, 1 Fe at 1.85 Å
O ×4; neighbours 1 P at 1.51 Å, 1 Fe at 1.86 Å
O ×4; neighbours 1 P at 1.53 Å, 1 Fe at 1.85 Å
O ×4; neighbours 1 P at 1.56 Å, 1 Fe at 1.88 Å
O ×4; neighbours 1 P at 1.55 Å, 1 Fe at 1.88 Å
O ×4; neighbours 1 P at 1.52 Å, 1 Fe at 1.84 Å
O ×4; neighbours 2 Fe at 1.80 Å
O ×4; neighbours 1 P at 1.52 Å, 1 Fe at 1.85 Å
O ×4; neighbours 1 P at 1.53 Å, 1 Fe at 1.85 Å
O ×4; neighbours 1 O at 1.20 Å
O ×4; neighbours 1 O at 1.20 Å
Volume 224.4 Å³ per formula unit, formation energy -447 kcal/mol

---

KLaS2
Space group R-3m (No. 166), 12 atoms in the conventional cell
Cell: a = 4.253 Å, c = 21.775 Å
K ×3; neighbours 6 S at 3.22 Å
La ×3; neighbours 6 S at 2.90 Å
S ×6; neighbours 3 La at 2.90 Å, 3 K at 3.22 Å
Volume 113.7 Å³ per formula unit, formation energy -200 kcal/mol

---

Bi47Nb16O111
Space group P1 (No. 1), 174 atoms in the conventional cell
Cell: a = 12.909 Å, b = 13.294 Å, c = 17.219 Å, α = 69.40 °, β = 70.20 °, γ = 90.00 °
Nb: neighbours 4 to 7 O at 1.75–2.51 Å, 0 to 1 Bi at 2.84 Å
Bi: neighbours 3 to 9 O at 2.05–2.91 Å, 0 to 1 Nb at 2.84 Å
O: neighbours 0 to 2 Nb at 1.75–2.51 Å, 0 to 4 Bi at 2.05–2.91 Å, 0 to 1 O at 1.47–1.50 Å
Volume 2578.6 Å³ per formula unit, formation energy -6380 kcal/mol

---

BN
Space group P1 (No. 1), 100 atoms in the conventional cell
Cell: a = 10.370 Å, b = 10.546 Å, c = 10.616 Å, α = 90.20 °, β = 94.89 °, γ = 98.10 °
B: neighbours 1 to 4 N at 1.25–1.64 Å, 0 to 3 B at 1.68–2.01 Å
N: neighbours 0 to 4 B at 1.25–1.64 Å, 0 to 1 N at 1.10–1.13 Å
Volume 22.9 Å³ per formula unit, formation energy -24 kcal/mol